## Mixtures of solids and their lowest-energy products at 0 K (computed)

EuS + Ce: no products of lower energy found

4 AgCl + Hf -> 4 Ag + HfCl4
Formation energies (kJ/mol): AgCl -127.5; Hf 0.0; Ag 0.0; HfCl4 -1003.1.
ΔE = 4×(0.0) + 1×(-1003.1) − 4×(-127.5) − 1×(0.0) ≈ -493 ± 17 kJ/mol


## Crystal structures of SrCaEuSbO6 (±1.5 kcal/mol)

a) P-4n2, 139.0 Å³ per formula unit, relative energy 11.8 kcal/mol
   Sr: 12 O at 2.62–3.30 Å
   Ca: 8 O at 2.49–2.88 Å
   Eu: 6 O at 2.22–2.26 Å
   Sb: 6 O at 1.97 Å
   O: 1 Sb at 1.97 Å, 1 Eu at 2.22–2.26 Å, 1 to 2 Ca at 2.49–2.88 Å, 2 Sr at 2.62–3.30 Å
b) R3, 140.3 Å³ per formula unit, relative energy 3.2 kcal/mol
   Sr: 9 O at 2.48–3.36 Å
   Ca: 6 O at 2.26–2.35 Å
   Eu: 6 O at 2.29–2.43 Å
   Sb: 6 O at 1.97–2.01 Å
   O: 1 Sb at 1.97–2.01 Å, 1 Ca at 2.26–2.35 Å, 1 Eu at 2.29–2.43 Å, 1 to 2 Sr at 2.48–3.36 Å
c) P2/c, 137.9 Å³ per formula unit, relative energy 0.0 kcal/mol
   Sr: 10 O at 2.52–2.99 Å
   Ca: 6 to 8 O at 2.31–3.14 Å
   Eu: 6 O at 2.25–2.29 Å
   Sb: 6 O at 1.97–2.00 Å
   O: 1 Sb at 1.97–2.00 Å, 1 Eu at 2.25–2.29 Å, 1 to 2 Sr at 2.52–2.99 Å, 1 to 2 Ca at 2.31–3.14 Å


## Crystal structures of Eu2Sb3 (±3 kJ/mol)

A) P2_1/c, 154.0 Å³ per formula unit, relative energy 0.0 kJ/mol
   Eu: 8 to 10 Sb at 3.27–4.13 Å, 6 to 8 Eu at 4.04–4.61 Å
   Sb: 1 to 2 Sb at 2.89–3.03 Å, 6 Eu at 3.27–4.13 Å
B) P2/c, 154.0 Å³ per formula unit, relative energy 0.5 kJ/mol
   Eu: 8 to 10 Sb at 3.26–4.12 Å, 6 to 8 Eu at 4.04–4.60 Å
   Sb: 1 to 2 Sb at 2.87–3.04 Å, 6 Eu at 3.26–4.12 Å


## REu2SbO6 in Fm-3m (No. 225): R = La, Pr, Sm, Tb and Dy (±3 kJ/mol per atom)

LaEu2SbO6: a 8.516 Å; volume per formula unit 154.4 Å³; R–O distance 2.30 Å; formation energy -2707 kJ/mol. PrEu2SbO6: a 8.439 Å; volume per formula unit 150.2 Å³; R–O distance 2.26 Å; formation energy -2746 kJ/mol. SmEu2SbO6: a 8.362 Å; volume per formula unit 146.2 Å³; R–O distance 2.22 Å; formation energy -2786 kJ/mol. TbEu2SbO6: a 8.298 Å; volume per formula unit 142.9 Å³; R–O distance 2.19 Å; formation energy -2835 kJ/mol. DyEu2SbO6: a 8.275 Å; volume per formula unit 141.7 Å³; R–O distance 2.18 Å; formation energy -2853 kJ/mol.


## Relaxed crystal structure (±0.05 eV/atom)

### Eu5Sb3
Space group P6_3/mcm (No. 193), 16 atoms in the conventional cell
Cell: a = 9.424 Å, c = 7.060 Å
Eu ×4 at 0.6667 0.3333 0.0000; neighbours 6 Sb at 3.42 Å, 8 Eu at 3.53–3.96 Å
Eu ×6 at 0.7404 0.7404 0.7500; neighbours 5 Sb at 3.21–3.73 Å, 10 Eu at 3.96–4.29 Å
Sb ×6 at 0.3861 0.3861 0.7500; neighbours 9 Eu at 3.21–3.73 Å
Volume 271.5 Å³ per formula unit, formation energy -1.191 eV/atom
Same arrangement of atoms: Er5Pt3, Y5Pb3, Yb5Si3, Gd5Pb3


## Relaxed crystal structure (±0.03 eV per atom)

Eu2Mn3Sb3O14
Space group C2/m (No. 12), 44 atoms in the conventional cell
Cell: a = 12.311 Å, b = 7.145 Å, c = 7.393 Å, β = 125.02 °
Eu ×2 at 0.0000 0.0000 0.0000
Eu ×2 at 0.5000 0.5000 0.5000
Mn ×4 at 0.7500 0.2500 0.0000
Mn ×2 at 0.5000 0.0000 0.5000
Sb ×2 at 0.5000 0.0000 0.0000
Sb ×4 at 0.2500 0.2500 0.5000
O ×4 at 0.1297 0.0000 0.8779
O ×4 at 0.9123 0.5000 0.1469
O ×4 at 0.3300 0.5000 0.5777
O ×8 at 0.1229 0.2976 0.5693
O ×8 at 0.1226 0.7088 0.1809
Volume 266.3 Å³ per formula unit, formation energy -49.67 eV per formula unit


## Relaxed crystal structures (±1.2 kcal/mol per atom)

### SrEuScO4
Space group I4mm (No. 107), 14 atoms in the conventional cell
Cell: a = 3.979 Å, c = 12.301 Å
Sr ×2 at 0.0000 0.0000 0.1452; neighbours 9 O at 2.29–2.85 Å
Eu ×2 at 0.5000 0.5000 0.3605; neighbours 9 O at 2.22–2.84 Å
Sc ×2 at 0.5000 0.5000 0.0032; neighbours 6 O at 2.00–2.18 Å
O ×2 at 0.0000 0.0000 0.3314; neighbours 1 Sc at 2.11 Å, 1 Sr at 2.29 Å, 4 Eu at 2.84 Å
O ×2 at 0.5000 0.5000 0.1801; neighbours 1 Sc at 2.18 Å, 1 Eu at 2.22 Å, 4 Sr at 2.85 Å
O ×4 at 0.5000 0.0000 0.4898; neighbours 2 Sc at 2.00 Å, 2 Eu at 2.55 Å, 2 Sr at 2.76 Å
Volume 97.4 Å³ per formula unit, formation energy −556 kcal/mol
Same arrangement of atoms: SrSmAlO4, SrCeVO4, SrCoGdO4, SrCeAlO4

---

### BaH4O6
Space group P1 (No. 1), 22 atoms in the conventional cell
Cell: a = 5.985 Å, b = 6.032 Å, c = 6.500 Å, α = 85.57 °, β = 89.14 °, γ = 80.13 °
Ba ×1 at 0.8549 0.8114 0.7373; neighbours 14 O at 2.74–3.56 Å
Ba ×1 at 0.1292 0.2061 0.1864; neighbours 12 O at 2.64–3.30 Å
H ×1 at 0.0828 0.6702 0.2759; neighbours 1 O at 1.09 Å
H ×1 at 0.3631 0.0614 0.7784; neighbours 1 O at 1.02 Å
H ×1 at 0.3513 0.7282 0.0020; neighbours 1 O at 1.01 Å
H ×1 at 0.4600 0.1177 0.4821; neighbours 1 O at 0.99 Å
H ×1 at 0.6361 0.3171 0.9195; neighbours 1 O at 0.98 Å
H ×1 at 0.3381 0.6579 0.5581; neighbours 1 O at 0.98 Å
H ×1 at 0.9267 0.3554 0.6090; neighbours 1 O at 1.02 Å
H ×1 at 0.6592 0.9657 0.2150; neighbours 1 O at 1.01 Å
O ×1 at 0.0555 0.7626 0.1255; neighbours 1 H at 1.09 Å, 1 O at 1.46 Å, 3 Ba at 2.78–3.30 Å
O ×1 at 0.7374 0.0244 0.3314; neighbours 1 H at 1.01 Å, 1 O at 1.46 Å, 2 Ba at 2.87 Å
O ×1 at 0.9390 0.2282 0.8202; neighbours 1 O at 1.48 Å, 3 Ba at 2.64–3.47 Å
O ×1 at 0.2589 0.9780 0.5893; neighbours 1 O at 1.48 Å, 2 Ba at 2.90–2.91 Å
O ×1 at 0.2287 0.6321 0.0009; neighbours 1 H at 1.01 Å, 1 O at 1.46 Å, 2 Ba at 2.85–2.90 Å
O ×1 at 0.5600 0.2025 0.3951; neighbours 1 H at 0.99 Å, 1 O at 1.46 Å, 2 Ba at 2.93–3.39 Å
O ×1 at 0.7693 0.3900 0.9252; neighbours 1 H at 0.98 Å, 1 O at 1.48 Å, 2 Ba at 2.78–2.86 Å
O ×1 at 0.4320 0.7716 0.5782; neighbours 1 H at 0.98 Å, 1 O at 1.48 Å, 2 Ba at 2.80–3.56 Å
O ×1 at 0.1228 0.5386 0.4537; neighbours 1 O at 1.48 Å, 2 Ba at 2.75–2.86 Å
O ×1 at 0.4616 0.1085 0.8887; neighbours 1 H at 1.02 Å, 1 O at 1.48 Å, 2 Ba at 2.78–2.91 Å
O ×1 at 0.9017 0.4615 0.4779; neighbours 1 H at 1.02 Å, 1 O at 1.48 Å, 2 Ba at 2.73–2.78 Å
O ×1 at 0.5115 0.9054 0.0349; neighbours 1 O at 1.48 Å, 2 Ba at 2.82–2.88 Å
Volume 115.2 Å³ per formula unit, formation energy −267 kcal/mol

---

### PN5S3F2
Space group R3m (No. 160), 99 atoms in the conventional cell
Cell: a = 18.788 Å, c = 5.121 Å
P ×9 at 0.9078 0.0922 0.5079; neighbours 2 F at 1.53 Å, 2 N at 1.57 Å
S ×9 at 0.7917 0.2083 0.3352; neighbours 2 N at 1.55 Å
S ×18 at 0.5816 0.0160 0.0399; neighbours 3 N at 1.61–1.72 Å
N ×18 at 0.6255 0.1061 0.9102; neighbours 1 P at 1.57 Å, 1 S at 1.61 Å
N ×9 at 0.0013 0.5006 0.1945; neighbours 2 S at 1.62 Å
N ×18 at 0.5466 0.9513 0.7749; neighbours 2 S at 1.55–1.72 Å
F ×9 at 0.2841 0.5683 0.2963; neighbours 1 P at 1.53 Å
F ×9 at 0.2549 0.5099 0.8873; neighbours 1 P at 1.54 Å
Volume 173.9 Å³ per formula unit, formation energy −26 kcal/mol

---

### Sr3MgV2O7
Space group P1 (No. 1), 13 atoms in the conventional cell
Cell: a = 3.700 Å, b = 5.643 Å, c = 9.699 Å, α = 98.54 °, β = 95.66 °, γ = 98.21 °
Sr ×1 at 0.7077 0.6431 0.3577; neighbours 6 O at 2.48–2.65 Å
Sr ×1 at 0.2310 0.3965 0.6396; neighbours 6 O at 2.40–2.54 Å
Sr ×1 at 0.9041 0.4548 0.9752; neighbours 8 O at 2.46–3.37 Å
Mg ×1 at 0.4519 0.9351 0.0368; neighbours 5 O at 1.97–2.11 Å
V ×1 at 0.7666 0.8946 0.7840; neighbours 4 O at 1.80–2.05 Å
V ×1 at 0.0877 0.1571 0.2203; neighbours 5 O at 1.80–2.27 Å
O ×1 at 0.7035 0.1886 0.7432; neighbours 1 V at 1.80 Å, 3 Sr at 2.46–2.51 Å
O ×1 at 0.4214 0.6665 0.8766; neighbours 1 Mg at 1.98 Å, 1 V at 2.05 Å, 3 Sr at 2.46–2.54 Å
O ×1 at 0.2168 0.8268 0.2114; neighbours 1 V at 1.98 Å, 1 Mg at 2.11 Å, 3 Sr at 2.62–2.89 Å
O ×1 at 0.5954 0.2695 0.1632; neighbours 2 V at 2.05 Å, 1 Mg at 2.06 Å, 3 Sr at 2.52–3.37 Å
O ×1 at 0.7935 0.6925 0.6178; neighbours 1 V at 1.85 Å, 3 Sr at 2.48–2.52 Å
O ×1 at 0.9662 0.0235 0.9859; neighbours 2 Mg at 1.97–2.02 Å, 2 V at 2.01–2.27 Å, 2 Sr at 2.49–3.17 Å
O ×1 at 0.1542 0.3514 0.3884; neighbours 1 V at 1.80 Å, 3 Sr at 2.40–2.52 Å
Volume 196.7 Å³ per formula unit, formation energy −816 kcal/mol

---

### Gd2SO2
Space group P-3m1 (No. 164), 5 atoms in the conventional cell
Cell: a = 3.831 Å, c = 6.625 Å
Gd ×2 at 0.6667 0.3333 0.2193; neighbours 4 O at 2.29–2.31 Å, 3 S at 2.89 Å
S ×1 at 0.0000 0.0000 0.5000; neighbours 6 Gd at 2.89 Å
O ×2 at 0.3333 0.6667 0.1299; neighbours 4 Gd at 2.29–2.31 Å
Volume 84.2 Å³ per formula unit, formation energy −403 kcal/mol
Same arrangement of atoms: Tm2SO2, Li2CaN2, Lu2SeO2, Ce2N2Se

---

### Ba2CaReO6
Space group I4/m (No. 87), 20 atoms in the conventional cell
Cell: a = 5.884 Å, c = 8.370 Å
Ba ×4 at 0.0000 0.5000 0.2500; neighbours 12 O at 2.84–3.08 Å
Ca ×2 at 0.0000 0.0000 0.5000; neighbours 6 O at 2.26 Å
Re ×2 at 0.5000 0.5000 0.5000; neighbours 6 O at 1.91 Å
O ×8 at 0.2914 0.2509 0.5000; neighbours 1 Re at 1.91 Å, 1 Ca at 2.26 Å, 4 Ba at 2.84–3.08 Å
O ×4 at 0.0000 0.0000 0.2296; neighbours 1 Re at 1.92 Å, 1 Ca at 2.26 Å, 4 Ba at 2.95 Å
Volume 144.9 Å³ per formula unit, formation energy −639 kcal/mol
Same arrangement of atoms: Sr2CrSbO6, Rb2NaHoF6, Sr2ZrTiO6, LiSr2ReO6

---

### Na2BeF4
Space group P2_1/c (No. 14), 28 atoms in the conventional cell
Cell: a = 5.520 Å, b = 7.921 Å, c = 8.751 Å, β = 118.41 °
Na ×4 at 0.0871 0.3433 0.3736; neighbours 7 F at 2.25–2.50 Å
Na ×4 at 0.3532 0.4861 0.1341; neighbours 6 F at 2.24–2.42 Å
Be ×4 at 0.7455 0.3045 0.5375; neighbours 4 F at 1.52–1.56 Å
F ×4 at 0.0158 0.8181 0.4329; neighbours 1 Be at 1.56 Å, 4 Na at 2.26–2.47 Å
F ×4 at 0.2873 0.9341 0.1022; neighbours 1 Be at 1.54 Å, 3 Na at 2.25–2.50 Å
F ×4 at 0.1752 0.8936 0.7907; neighbours 1 Be at 1.52 Å, 3 Na at 2.24–2.39 Å
F ×4 at 0.5182 0.6958 0.0226; neighbours 1 Be at 1.55 Å, 3 Na at 2.25–2.32 Å
Volume 84.1 Å³ per formula unit, formation energy −533 kcal/mol

---

### CsPSe6
Space group P2/c (No. 13), 32 atoms in the conventional cell
Cell: a = 6.819 Å, b = 12.593 Å, c = 12.759 Å, β = 119.14 °
Cs ×2 at 0.5000 0.9762 0.2500; neighbours 14 Se at 3.79–4.06 Å
Cs ×2 at 0.0000 0.5000 0.5000; neighbours 14 Se at 3.62–4.22 Å
P ×2 at 0.0000 0.1533 0.2500; neighbours 4 Se at 2.15–2.24 Å
P ×2 at 0.0000 0.6617 0.2500; neighbours 4 Se at 2.15–2.27 Å
Se ×4 at 0.9922 0.7672 0.3924; neighbours 1 P at 2.27 Å, 1 Se at 2.37 Å, 2 Cs at 3.62–3.94 Å
Se ×4 at 0.4347 0.6735 0.9261; neighbours 2 Se at 2.37 Å, 2 Cs at 4.12–4.14 Å
Se ×4 at 0.7566 0.2577 0.2722; neighbours 1 P at 2.24 Å, 1 Se at 2.37 Å, 2 Cs at 3.90–3.98 Å
Se ×4 at 0.6912 0.5743 0.1822; neighbours 1 P at 2.15 Å, 3 Cs at 3.67–4.22 Å
Se ×4 at 0.3649 0.8313 0.4763; neighbours 2 Se at 2.37–2.39 Å, 2 Cs at 3.89–3.97 Å
Se ×4 at 0.1444 0.0644 0.4144; neighbours 1 P at 2.15 Å, 3 Cs at 3.79–4.06 Å
Volume 239.2 Å³ per formula unit, formation energy −79 kcal/mol


## Mixtures of solids and their lowest-energy products at 0 K

EuSe + Os: no products of lower energy found

2 SiTe2 + As2Te3 -> 7 Te + 2 SiAs
Formation energies (kcal/mol): SiTe2 1.8; As2Te3 -0.9; Te 0.0; SiAs -4.6.
ΔE = 7×(0.0) + 2×(-4.6) − 2×(1.8) − 1×(-0.9) ≈ -12 ± 10 kcal/mol

Pr2S3 + In2S3: no products of lower energy found


EuSe + Sm: no products of lower energy found
OsO2 + Fe2O3: no products of lower energy found
3 CeS2 + 4 La -> Ce + 2 CeS + 4 LaS   -921 ± 40 kJ/mol
NiO + Tm2O3: no products of lower energy found


EuSe + SnSe: no products of lower energy found
PbBr2 + Ba -> Pb + BaBr2   −5.00 ± 0.08 eV
WO3 + ZrO2: no products of lower energy found
ZnSe + PdSe2: no products of lower energy found
HoN + Sc -> Ho + ScN   −0.44 ± 0.3 eV
SnBr4 + Os: no products of lower energy found
6 CeS2 + 2 Bi -> Bi2S3 + 3 Ce2S3   −0.36 ± 0.7 eV
HfTe2 + 5 Zn -> HfZn3 + 2 ZnTe   −0.29 ± 0.3 eV